Selenides of Fe (calculated, machine-learned potential, ±3 kJ/mol per atom of the compound)

compound  Se per Fe  formation energy per Fe (kJ/mol)  formation energy per Se (kJ/mol)
FeSe      1.00       -57                               -57
FeSe2     2.00       -123                              -62

FeSe + Se → FeSe2: -67 ± 11 kJ/mol, or -67 per Se